# Median bond lengths in relaxed crystals (computed)

bond  neighbours  average length, median (Å)  average length, middle 80% (Å)  crystals  example
As–I  6           2.83                        2.82–2.85                       21        Na2HgAsI6

---

bond: Au–I, Au–I, Au–I
neighbours: 2, 4, 6
average length, median (Å): 2.57, 2.64, 2.89
average length, middle 80% (Å): 2.56–2.61, 2.62–2.68, 2.84–2.94
crystals: 4, 12, 24
example: Rb3Au3I8, RbAuI3, Cs2TlAuI6

---

| bond | neighbours | average length, median (Å) | average length, middle 80% (Å) | crystals | example |
| --- | --- | --- | --- | --- | --- |
| Au(III)–Br | 4 | 2.43 | 2.43–2.44 | 5 | KAuBr4 |
| Au(III)–Br | 6 | 2.59 | 2.59–2.60 | 12 | Cs3AuBr6 |

---

bond,neighbours,"average length, median (Å)","average length, middle 80% (Å)",crystals,example
Au–N,2,2.05,1.91–2.16,13,AuH18N6Cl
Au–N,4,2.03,2.03–2.06,4,CsAuN12